Relaxed crystal structures (calculated, ±5 kJ/mol per atom)

### Lu4RhIn
Space group F-43m (No. 216), 96 atoms in the conventional cell
Cell: a = 13.254 Å
Lu ×16 at 0.3997 0.8997 0.3997
Lu ×24 at 0.5596 0.7500 0.2500
Lu ×24 at 0.6887 0.5000 0.5000
In ×16 at 0.6668 0.6668 0.6668
Rh ×16 at 0.1074 0.6074 0.6074
Volume 145.5 Å³ per formula unit, formation energy -344 kJ/mol
Same arrangement of atoms: Nd4PtCd, Lu4PtCd, Ho4PtCd, MgLa4Co

### CaMoN3
Space group Pmm2 (No. 25), 10 atoms in the conventional cell
Cell: a = 3.491 Å, b = 4.252 Å, c = 8.678 Å
Ca ×1 at 0.5000 0.5000 0.8204
Ca ×1 at 0.5000 0.0000 0.1825
Mo ×1 at 0.0000 0.0000 0.6121
Mo ×1 at 0.0000 0.5000 0.4031
N ×1 at 0.0000 0.0000 0.3901
N ×1 at 0.5000 0.5000 0.3124
N ×2 at 0.0000 0.6455 0.0269
N ×1 at 0.0000 0.5000 0.6248
N ×1 at 0.5000 0.0000 0.7053
Volume 64.4 Å³ per formula unit, formation energy -224 kJ/mol

### Lu6Co2In
Space group Immm (No. 71), 36 atoms in the conventional cell
Cell: a = 9.245 Å, b = 9.254 Å, c = 9.781 Å
Lu ×8 at 0.7122 0.5000 0.7349
Lu ×8 at 0.6891 0.2143 0.5000
Lu ×8 at 0.0000 0.7008 0.3146
In ×2 at 0.5000 0.5000 0.0000
In ×2 at 0.0000 0.0000 0.0000
Co ×4 at 0.8759 0.5000 0.5000
Co ×4 at 0.5000 0.0000 0.6135
Volume 209.2 Å³ per formula unit, formation energy -274 kJ/mol

### TbCo4Ga
Space group P6/mmm (No. 191), 18 atoms in the conventional cell
Cell: a = 8.594 Å, c = 4.007 Å
Tb ×2 at 0.6667 0.3333 0.0000
Tb ×1 at 0.0000 0.0000 0.0000
Ga ×3 at 0.0000 0.5000 0.5000
Co ×6 at 0.0000 0.6760 0.0000
Co ×6 at 0.3241 0.1620 0.5000
Volume 85.4 Å³ per formula unit, formation energy -157 kJ/mol